# Crystal structures of UCuAs2 (calculated, ±0.6 kcal/mol)

a) P4/nmm, 74.3 Å³ per formula unit, relative energy 0.0 kcal/mol; a = 3.920 Å, c = 9.666 Å; origin choice 2
   U (0.750, 0.750, 0.232): 8 As at 2.95–2.98 Å, 4 Cu at 3.25 Å, 4 U at 3.92 Å
   Cu (0.750, 0.250, 0.500): 4 As at 2.51 Å, 4 Cu at 2.77 Å, 4 U at 3.25 Å
   As (0.750, 0.750, 0.663): 4 Cu at 2.51 Å, 4 U at 2.95 Å
   As (0.250, 0.750, 0.000): 4 As at 2.77 Å, 4 U at 2.98 Å

b) P4/nmm, 79.7 Å³ per formula unit, relative energy 34.6 kcal/mol; a = 5.289 Å, c = 5.699 Å; origin choice 2
   U (0.250, 0.250, 0.846): 10 As at 2.73–3.93 Å, 4 Cu at 3.30 Å, 4 U at 4.13 Å
   Cu (0.750, 0.250, 0.500): 6 As at 2.75–2.85 Å, 4 U at 3.30 Å
   As (0.250, 0.250, 0.366): 6 U at 2.73–3.93 Å, 4 Cu at 2.75 Å
   As (0.750, 0.250, 0.000): 4 U at 2.79 Å, 2 Cu at 2.85 Å


# Crystal structures of UCuSi (±0.5 kcal/mol)

1) P6_3/mmc, 55.0 Å³ per formula unit, energy above the lowest 0.0 kcal/mol; a = 4.073 Å, c = 7.660 Å
   U (0.000, 0.000, 0.500): 6 Si at 3.03 Å, 6 Cu at 3.03 Å, 8 U at 3.83–4.07 Å
   Cu (0.667, 0.333, 0.750): 3 Si at 2.35 Å, 6 U at 3.03 Å
   Si (0.667, 0.333, 0.250): 3 Cu at 2.35 Å, 6 U at 3.03 Å
2) P-6m2, 55.1 Å³ per formula unit, energy above the lowest 0.9 kcal/mol; a = 4.037 Å, c = 3.903 Å
   U (0.000, 0.000, 0.000): 6 Si at 3.04 Å, 6 Cu at 3.04 Å, 8 U at 3.90–4.04 Å
   Cu (0.333, 0.667, 0.500): 3 Si at 2.33 Å, 6 U at 3.04 Å
   Si (0.667, 0.333, 0.500): 3 Cu at 2.33 Å, 6 U at 3.04 Å


# Crystal structures of UF3 (±3 kJ/mol)

A) Fm-3m, 48.0 Å³ per formula unit, energy above the lowest 56.8 kJ/mol; a = 5.771 Å
   U (0.000, 0.500, 0.000): 14 F at 2.50–2.89 Å
   F (0.250, 0.250, 0.750): 4 U at 2.50 Å
   F (0.000, 0.000, 0.000): 6 U at 2.89 Å
B) P6_3cm, 53.8 Å³ per formula unit, energy above the lowest 0.0 kJ/mol; a = 7.148 Å, c = 7.291 Å
   U (0.327, 0.000, 0.749): 11 F at 2.39–3.06 Å
   F (0.626, 0.000, 0.918): 4 U at 2.44–2.81 Å
   F (0.000, 0.000, 0.320): 3 U at 2.39 Å
   F (0.333, 0.667, 0.203): 3 U at 2.43 Å
   F (0.281, 0.000, 0.080): 4 U at 2.44–3.06 Å
C) I4/mmm, 47.7 Å³ per formula unit, energy above the lowest 46.8 kJ/mol; a = 3.753 Å, c = 6.774 Å
   U (0.500, 0.500, 0.500): 12 F at 2.53–2.65 Å
   F (0.000, 0.500, 0.250): 4 U at 2.53 Å
   F (0.000, 0.000, 0.500): 4 U at 2.65 Å
D) P-3m1, 69.9 Å³ per formula unit, energy above the lowest 36.6 kJ/mol; a = 4.176 Å, c = 4.630 Å
   U (0.000, 0.000, 0.000): 8 F at 2.31–2.46 Å
   F (0.667, 0.333, 0.897): 3 U at 2.46 Å
   F (0.000, 0.000, 0.500): 2 U at 2.31 Å


# Crystal structures of UF5 (±7 meV/atom)

A) I-42d, 97.8 Å³ per formula unit, relative energy 19 meV/atom
   U: 7 F at 1.98–2.30 Å
   F: 1 U at 1.98 Å
   F: 1 U at 2.02 Å
   F: 2 U at 2.23–2.30 Å
B) I-42d, 83.9 Å³ per formula unit, relative energy 0 meV/atom
   U: 8 F at 1.99–2.28 Å
   F: 2 U at 2.22–2.28 Å
   F: 1 U at 1.99 Å
   F: 2 U at 2.27 Å
C) I4/m, 93.5 Å³ per formula unit, relative energy 1 meV/atom
   U: 6 F at 2.01–2.23 Å
   F: 1 U at 2.01 Å
   F: 2 U at 2.23 Å


# Crystal structures of UF6 (±1.1 kcal/mol)

1) Pnma, 109.1 Å³ per formula unit, energy above the lowest 0.0 kcal/mol; a = 9.705 Å, b = 8.798 Å, c = 5.111 Å
   U (0.130, 0.750, 0.075): 6 F at 1.99 Å
   F (0.751, 0.410, 0.083): 1 U at 1.99 Å
   F (0.512, 0.750, 0.746): 1 U at 1.99 Å
   F (0.749, 0.750, 0.105): 1 U at 2.00 Å
   F (0.509, 0.909, 0.267): 1 U at 1.99 Å

2) Pnma, 110.1 Å³ per formula unit, energy above the lowest 0.6 kcal/mol; a = 10.035 Å, b = 8.794 Å, c = 4.990 Å
   U (0.371, 0.750, 0.505): 6 F at 1.99 Å
   F (0.709, 0.410, 0.261): 1 U at 1.99 Å
   F (0.032, 0.750, 0.760): 1 U at 1.99 Å
   F (0.453, 0.591, 0.274): 1 U at 1.99 Å
   F (0.711, 0.750, 0.232): 1 U at 1.99 Å


# Crystal structures of UFe10Si2 (±7 meV/atom)

a) Immm, 163.4 Å³ per formula unit, energy above the lowest 0 meV/atom; a = 4.720 Å, b = 8.232 Å, c = 8.411 Å
   U (0.500, 0.500, 0.000): 16 Fe at 2.88–3.17 Å, 4 Si at 3.08 Å, 2 U at 4.72 Å
   Fe (0.500, 0.500, 0.640): 11 Fe at 2.36–2.90 Å, 2 Si at 2.58 Å, 1 U at 3.02 Å
   Fe (0.000, 0.353, 0.500): 11 Fe at 2.43–2.90 Å, 2 Si at 2.54 Å, 1 U at 2.90 Å
   Fe (0.500, 0.200, 0.500): 9 Fe at 2.45–3.29 Å, 2 Si at 2.57 Å, 2 U at 2.88 Å
   Fe (0.250, 0.250, 0.750): 8 Fe at 2.36–2.56 Å, 2 Si at 2.38 Å, 2 U at 3.17 Å
   Si (0.000, 0.500, 0.765): 10 Fe at 2.38–2.58 Å, 2 U at 3.08 Å

b) Fmmm, 164.0 Å³ per formula unit, energy above the lowest 73 meV/atom; a = 4.767 Å, b = 11.723 Å, c = 11.741 Å
   U (0.000, 0.500, 0.500): 16 Fe at 2.96–3.17 Å, 4 Si at 3.16 Å, 2 U at 4.77 Å
   Fe (0.000, 0.180, 0.823): 11 Fe at 2.37–2.93 Å, 2 Si at 2.54 Å, 1 U at 2.96 Å
   Fe (0.750, 0.500, 0.750): 10 Fe at 2.38–2.57 Å, 2 U at 3.17 Å
   Fe (0.500, 0.389, 0.610): 2 Si at 2.39 Å, 8 Fe at 2.42–2.64 Å, 2 U at 3.01 Å
   Si (0.750, 0.250, 0.500): 2 Si at 2.38 Å, 8 Fe at 2.39–2.54 Å, 2 U at 3.16 Å